# Crystal structures (computed, ±3 kJ/mol per atom)

Ba4Ce2O7
Space group P2_1/c (No. 14), 78 atoms in the conventional cell
Cell: a = 18.945 Å, b = 11.019 Å, c = 7.447 Å, β = 91.37 °
Ba ×4 at 0.4235 0.5845 0.3703
Ba ×4 at 0.4218 0.2577 0.3724
Ba ×4 at 0.2571 0.0762 0.1163
Ba ×4 at 0.2579 0.7402 0.1123
Ba ×4 at 0.0755 0.2249 0.5203
Ba ×4 at 0.0829 0.5775 0.3153
Ce ×4 at 0.4266 0.9210 0.3700
Ce ×4 at 0.2708 0.4150 0.1116
Ce ×4 at 0.0939 0.9202 0.3342
O ×4 at 0.4312 0.7375 0.6384
O ×4 at 0.4295 0.0702 0.1540
O ×4 at 0.3065 0.9398 0.3950
O ×4 at 0.4420 0.4208 0.0995
O ×4 at 0.2807 0.2541 0.3615
O ×4 at 0.2910 0.5513 0.3349
O ×4 at 0.1592 0.4663 0.0713
O ×4 at 0.1650 0.7567 0.3604
O ×4 at 0.1174 0.0506 0.1058
O ×4 at 0.9902 0.2851 0.2764
O ×2 at 0.0000 0.5000 0.0000
Volume 259.0 Å³ per formula unit, formation energy -3939 kJ/mol

MgEr4Zr4O14
Space group Pmm2 (No. 25), 23 atoms in the conventional cell
Cell: a = 3.425 Å, b = 7.687 Å, c = 11.168 Å
Er ×2 at 0.5000 0.7255 0.2534
Er ×1 at 0.0000 0.5000 0.5290
Er ×1 at 0.0000 0.0000 0.0093
Mg ×1 at 0.0000 0.0000 0.6821
Zr ×1 at 0.0000 0.5000 0.0148
Zr ×1 at 0.0000 0.0000 0.4325
Zr ×2 at 0.5000 0.7161 0.7790
O ×1 at 0.5000 0.5000 0.1220
O ×2 at 0.0000 0.7329 0.3957
O ×1 at 0.5000 0.5000 0.6593
O ×1 at 0.5000 0.0000 0.5437
O ×2 at 0.0000 0.7410 0.9021
O ×2 at 0.0000 0.7515 0.6696
O ×1 at 0.5000 0.5000 0.8913
O ×1 at 0.5000 0.0000 0.7910
O ×2 at 0.0000 0.7707 0.1329
O ×1 at 0.5000 0.0000 0.3095
Volume 294.0 Å³ per formula unit, formation energy -7812 kJ/mol